Crystal structures (computed, from a machine-learned potential, ±1.2 kcal/mol per atom)

### Be2Mo
Space group P6_3/mmc (No. 194), 12 atoms in the conventional cell
Cell: a = 4.434 Å, c = 7.276 Å
Be ×2 at 0.0000 0.0000 0.0000
Be ×6 at 0.8302 0.6605 0.2500
Mo ×4 at 0.3333 0.6667 0.0625
Volume 31.0 Å³ per formula unit, formation energy -21 kcal/mol

### Be13Mo
Space group P1 (No. 1), 56 atoms in the conventional cell
Cell: a = 7.594 Å, b = 7.673 Å, c = 9.202 Å, α = 71.25 °, β = 82.01 °, γ = 72.28 °
Be ×1 at 0.6231 0.1112 0.3262
Be ×1 at 0.1694 0.3731 0.5717
Be ×1 at 0.6571 0.8051 0.3847
Be ×1 at 0.4168 0.1932 0.7032
Be ×1 at 0.0136 0.2961 0.4479
Be ×1 at 0.8441 0.2635 0.2958
Be ×1 at 0.6281 0.7086 0.7680
Be ×1 at 0.8059 0.8335 0.5854
Be ×1 at 0.6970 0.2792 0.0980
Be ×1 at 0.1227 0.1156 0.3064
Be ×1 at 0.3361 0.2118 0.4129
Be ×1 at 0.5552 0.8323 0.0998
Be ×1 at 0.4536 0.6887 0.3477
Be ×1 at 0.5149 0.6504 0.5860
Be ×1 at 0.3476 0.6800 0.1024
Be ×1 at 0.8288 0.7964 0.9742
Be ×1 at 0.9070 0.9237 0.3475
Be ×1 at 0.4245 0.9218 0.8719
Be ×1 at 0.3203 0.9124 0.4680
Be ×1 at 0.4239 0.0274 0.2336
Be ×1 at 0.6579 0.5938 0.0198
Be ×1 at 0.5580 0.4174 0.2946
Be ×1 at 0.7116 0.4770 0.4556
Be ×1 at 0.0874 0.4357 0.2233
Be ×1 at 0.5087 0.9526 0.5976
Be ×1 at 0.7949 0.6105 0.2080
Be ×1 at 0.9962 0.0801 0.1149
Be ×1 at 0.3515 0.4558 0.7532
Be ×1 at 0.9126 0.6130 0.8051
Be ×1 at 0.7597 0.4032 0.8654
Be ×1 at 0.3927 0.3619 0.1538
Be ×1 at 0.2075 0.2524 0.0849
Be ×1 at 0.6859 0.0017 0.7617
Be ×1 at 0.2809 0.9908 0.0612
Be ×1 at 0.2530 0.5341 0.3444
Be ×1 at 0.1891 0.8423 0.2872
Be ×1 at 0.6737 0.1842 0.5235
Be ×1 at 0.9146 0.1935 0.6774
Be ×1 at 0.9998 0.8692 0.7548
Be ×1 at 0.9858 0.0219 0.5194
Be ×1 at 0.1992 0.0795 0.6382
Be ×1 at 0.6282 0.3335 0.6988
Be ×1 at 0.8741 0.5053 0.6326
Be ×1 at 0.7405 0.9611 0.1544
Be ×1 at 0.9295 0.4034 0.0489
Be ×1 at 0.4794 0.5180 0.9173
Be ×1 at 0.8409 0.0990 0.9191
Be ×1 at 0.0369 0.7510 0.1526
Be ×1 at 0.1301 0.9141 0.9243
Be ×1 at 0.3193 0.7701 0.7385
Be ×1 at 0.4380 0.4399 0.5204
Be ×1 at 0.9585 0.6104 0.3952
Mo ×1 at 0.1112 0.2612 0.8466
Mo ×1 at 0.5035 0.1800 0.9556
Mo ×1 at 0.1610 0.5773 0.9479
Mo ×1 at 0.1387 0.6808 0.5725
Volume 120.8 Å³ per formula unit, formation energy 11 kcal/mol

### Be4NbMo
Space group P-3m1 (No. 164), 12 atoms in the conventional cell
Cell: a = 4.523 Å, c = 7.394 Å
Be ×1 at 0.0000 0.0000 0.5000
Be ×1 at 0.0000 0.0000 0.0000
Be ×6 at 0.8291 0.1709 0.2553
Nb ×2 at 0.6667 0.3333 0.9295
Mo ×2 at 0.3333 0.6667 0.4395
Volume 65.5 Å³ per formula unit, formation energy -34 kcal/mol